Crystal structures (calculated, from a machine-learned potential, ±0.05 eV/atom)

Zn2TaWO6
Space group R3 (No. 146), 30 atoms in the conventional cell
Cell: a = 5.271 Å, c = 13.840 Å
Ta ×3 at 0.0000 0.0000 0.0017; neighbours 6 O at 1.95–2.03 Å
Zn ×3 at 0.0000 0.0000 0.2634; neighbours 3 O at 1.94 Å
Zn ×3 at 0.6667 0.3333 0.1184; neighbours 6 O at 2.00–2.33 Å
W ×3 at 0.3333 0.6667 0.1632; neighbours 6 O at 2.10 Å
O ×9 at 0.6501 0.0260 0.2424; neighbours 2 Zn at 1.94–2.33 Å, 1 Ta at 2.03 Å, 1 W at 2.10 Å
O ×9 at 0.0252 0.3274 0.0754; neighbours 1 Ta at 1.95 Å, 1 Zn at 2.00 Å, 1 W at 2.10 Å
Volume 111.0 Å³ per formula unit, formation energy -2.066 eV/atom

NaH4CNO2
Space group P2_1/c (No. 14), 36 atoms in the conventional cell
Cell: a = 5.863 Å, b = 9.859 Å, c = 7.016 Å, β = 102.03 °
Na ×4 at 0.9821 0.3319 0.5848; neighbours 4 O at 2.37–2.45 Å, 1 N at 2.60 Å
H ×4 at 0.6308 0.0003 0.8144; neighbours 1 O at 0.97 Å
H ×4 at 0.7920 0.0667 0.6971; neighbours 1 O at 0.97 Å
H ×4 at 0.2677 0.1177 0.8111; neighbours 1 O at 0.97 Å
H ×4 at 0.3755 0.2553 0.8838; neighbours 1 O at 0.96 Å
C ×4 at 0.7450 0.3741 0.9126; neighbours 1 N at 1.17 Å
N ×4 at 0.6832 0.4372 0.7696; neighbours 1 C at 1.17 Å, 1 Na at 2.60 Å
O ×4 at 0.2281 0.2086 0.8478; neighbours 2 H at 0.96 Å, 2 Na at 2.42–2.45 Å
O ×4 at 0.7913 0.0291 0.8249; neighbours 2 H at 0.97 Å, 2 Na at 2.37 Å
Volume 99.2 Å³ per formula unit, formation energy -0.851 eV/atom

MgHoIn
Space group P-62m (No. 189), 9 atoms in the conventional cell
Cell: a = 7.457 Å, c = 4.592 Å
Ho ×3 at 0.0000 0.5680 0.0000; neighbours 5 In at 3.19–3.22 Å, 6 Mg at 3.34–3.62 Å, 6 Ho at 3.83–4.59 Å
Mg ×3 at 0.7572 0.7572 0.5000; neighbours 4 In at 2.88–2.92 Å, 2 Mg at 3.14 Å, 6 Ho at 3.34–3.62 Å
In ×2 at 0.6667 0.3333 0.5000; neighbours 3 Mg at 2.88 Å, 6 Ho at 3.19 Å
In ×1 at 0.0000 0.0000 0.0000; neighbours 6 Mg at 2.92 Å, 3 Ho at 3.22 Å
Volume 73.7 Å³ per formula unit, formation energy -0.481 eV/atom
Same arrangement of atoms: MgNdIn, MgHoTl, LiHoGe, SmCdGa